## Relaxed crystal structures (calculated, ±0.03 eV/atom)

### Ca3Ni3As4O16
Space group P2_1/c (No. 14), 52 atoms in the conventional cell
Cell: a = 8.847 Å, b = 5.028 Å, c = 16.961 Å, β = 115.86 °
Ca ×4; neighbours 8 O at 2.28–2.96 Å
Ca ×2; neighbours 6 O at 2.31–2.42 Å
Ni ×4; neighbours 5 O at 1.98–2.07 Å
Ni ×2; neighbours 4 O at 1.95–2.00 Å
As ×4; neighbours 4 O at 1.65–1.71 Å
As ×4; neighbours 4 O at 1.65–1.72 Å
O ×4; neighbours 1 As at 1.69 Å, 1 Ni at 2.00 Å, 2 Ca at 2.39–2.96 Å
O ×4; neighbours 1 As at 1.67 Å, 1 Ni at 2.03 Å, 1 Ca at 2.31 Å
O ×4; neighbours 1 As at 1.65 Å, 2 Ca at 2.28–2.73 Å
O ×4; neighbours 1 As at 1.69 Å, 1 Ni at 1.98 Å, 1 Ca at 2.43 Å
O ×4; neighbours 1 As at 1.69 Å, 1 Ni at 2.00 Å, 1 Ca at 2.39 Å
O ×4; neighbours 1 As at 1.65 Å, 1 Ca at 2.31 Å
O ×4; neighbours 1 As at 1.72 Å, 2 Ni at 1.95–2.06 Å, 1 Ca at 2.53 Å
O ×4; neighbours 1 As at 1.71 Å, 1 Ni at 2.07 Å, 2 Ca at 2.42–2.68 Å
Volume 339.5 Å³ per formula unit, formation energy -2.013 eV/atom

### AgCrTiS4
Space group I2_12_12_1 (No. 24), 28 atoms in the conventional cell
Cell: a = 7.199 Å, b = 7.288 Å, c = 10.104 Å
Ti ×4; neighbours 6 S at 2.37–2.53 Å
Cr ×4; neighbours 6 S at 2.41 Å
Ag ×4; neighbours 4 S at 2.43 Å
S ×8; neighbours 2 Ti at 2.37–2.53 Å, 1 Cr at 2.42 Å, 1 Ag at 2.44 Å
S ×8; neighbours 2 Cr at 2.41 Å, 1 Ti at 2.42 Å, 1 Ag at 2.43 Å
Volume 132.5 Å³ per formula unit, formation energy -0.971 eV/atom